## Crystal structures of CoZrF6 (calculated, from a machine-learned potential, ±5 kJ/mol)

a) R-3, 117.8 Å³ per formula unit, energy above the lowest 0.0 kJ/mol; a = 5.395 Å, c = 14.025 Å
   Zr (0.667, 0.333, 0.833): 6 F at 2.01 Å
   Co (0.000, 0.000, 0.000): 6 F at 2.02 Å
   F (0.405, 0.001, 0.751): 1 Zr at 2.01 Å, 1 Co at 2.02 Å

b) Fm-3m, 130.2 Å³ per formula unit, energy above the lowest 2.0 kJ/mol; a = 8.046 Å
   Zr (0.500, 0.000, 0.000): 6 F at 2.00 Å
   Co (0.500, 0.000, 0.500): 6 F at 2.02 Å
   F (0.500, 0.000, 0.751): 1 Zr at 2.00 Å, 1 Co at 2.02 Å

## Crystal structures of CoZrO3 (±0.8 kcal/mol)

a) R-3, 57.7 Å³ per formula unit, energy above the lowest 0.8 kcal/mol
   Zr: 6 O at 2.03–2.19 Å
   Co: 6 O at 2.08–2.20 Å
   O: 2 Zr at 2.03–2.19 Å, 2 Co at 2.08–2.20 Å

b) Pnma, 54.2 Å³ per formula unit, energy above the lowest 0.0 kcal/mol
   Zr: 6 O at 2.04–2.24 Å
   Co: 6 O at 2.00–2.24 Å
   O: 2 Zr at 2.04–2.12 Å, 2 Co at 2.24 Å
   O: 2 Co at 2.00–2.03 Å, 2 Zr at 2.08–2.24 Å

## Crystal structures of Cr12Fe7O48 (±7 meV/atom)

1) P1, 851.7 Å³ per formula unit, energy above the lowest 0 meV/atom
   Cr: 4 O at 1.57–1.83 Å
   Fe: 6 O at 1.75–2.18 Å
   O: 1 Cr at 1.57–1.83 Å, 0 to 2 Fe at 1.75–2.18 Å
2) P1, 864.1 Å³ per formula unit, energy above the lowest 4 meV/atom
   Cr: 4 O at 1.57–1.81 Å
   Fe: 6 O at 1.76–2.45 Å
   O: 1 Cr at 1.57–1.81 Å, 0 to 2 Fe at 1.76–2.45 Å

## Crystal structures of Cr2Al (±1.9 kJ/mol)

a) I4/mmm, 38.5 Å³ per formula unit, relative energy 0.0 kJ/mol; a = 2.993 Å, c = 8.587 Å
   Al (0.500, 0.500, 0.500): 10 Cr at 2.63–2.74 Å, 4 Al at 2.99 Å
   Cr (0.000, 0.000, 0.319): 9 Cr at 2.42–3.12 Å, 5 Al at 2.63–2.74 Å
b) Fmmm, 38.5 Å³ per formula unit, relative energy 32.7 kJ/mol; a = 2.961 Å, b = 4.246 Å, c = 12.257 Å
   Al (0.500, 0.000, 0.500): 8 Cr at 2.57–2.99 Å, 6 Al at 2.59–2.96 Å
   Cr (0.000, 0.000, 0.329): 10 Cr at 2.43–2.96 Å, 4 Al at 2.57–2.99 Å

## Crystal structures of Cr2As

1) P4/nmm, 40.4 Å³ per formula unit, energy above the lowest 0.0 kJ/mol
   Cr: 5 As at 2.44–2.55 Å, 8 Cr at 2.78–3.27 Å
   Cr: 4 As at 2.51 Å, 8 Cr at 2.53–2.78 Å
   As: 9 Cr at 2.44–2.55 Å

2) P-62m, 41.8 Å³ per formula unit, energy above the lowest 9.5 kJ/mol
   Cr: 5 As at 2.57–2.63 Å, 12 Cr at 2.83–3.46 Å
   Cr: 4 As at 2.39–2.45 Å, 10 Cr at 2.83–3.46 Å
   As: 9 Cr at 2.45–2.63 Å
   As: 9 Cr at 2.39–2.57 Å

## Crystal structures of Cr2B (±0.5 kcal/mol)

1) Fddd, 28.6 Å³ per formula unit, energy above the lowest 0.0 kcal/mol
   Cr: 4 B at 2.21 Å, 11 Cr at 2.44–2.75 Å
   Cr: 4 B at 2.20 Å, 11 Cr at 2.44–2.75 Å
   B: 8 Cr at 2.20 Å
2) I4/mcm, 28.6 Å³ per formula unit, energy above the lowest 0.0 kcal/mol
   Cr: 4 B at 2.20 Å, 11 Cr at 2.43–2.75 Å
   B: 8 Cr at 2.20 Å